## Solid-state reactions, energies at 0 K (computed)

3 Li2O + 2 NdCl3 -> 6 LiCl + Nd2O3
Formation energies (eV): Li2O -6.23; NdCl3 -10.75; LiCl -4.25; Nd2O3 -18.72.
ΔE = 6×(-4.25) + 1×(-18.72) − 3×(-6.23) − 2×(-10.75) = -4.03 ± 0.3 eV

4 YBr3 + 3 ZrF4 -> 4 YF3 + 3 ZrBr4
Formation energies (eV): YBr3 -8.644; ZrF4 -19.887; YF3 -17.974; ZrBr4 -7.223.
ΔE = 4×(-17.974) + 3×(-7.223) − 4×(-8.644) − 3×(-19.887) ≈ 0.67 ± 0.2 eV

CaI2 + BaSe -> CaSe + BaI2
Formation energies (eV): CaI2 -5.5686; BaSe -4.7889; CaSe -4.6284; BaI2 -6.3245.
ΔE = 1×(-4.6284) + 1×(-6.3245) − 1×(-5.5686) − 1×(-4.7889) ≈ -0.60 ± 0.15 eV

K2Te + SrF2 -> 2 KF + SrTe
Formation energies (eV): K2Te -3.56; SrF2 -12.77; KF -5.89; SrTe -4.04.
ΔE = 2×(-5.89) + 1×(-4.04) − 1×(-3.56) − 1×(-12.77) = 0.51 ± 0.18 eV

3 ZnCl2 + 2 LuN -> Zn3N2 + 2 LuCl3
Formation energies (eV): ZnCl2 -4.353; LuN -4.007; Zn3N2 -0.239; LuCl3 -9.879.
ΔE = 1×(-0.239) + 2×(-9.879) − 3×(-4.353) − 2×(-4.007) ≈ 1.08 ± 0.4 eV

Rb2O + MgS -> Rb2S + MgO
Formation energies (eV): Rb2O -3.358; MgS -3.491; Rb2S -3.636; MgO -6.257.
ΔE = 1×(-3.636) + 1×(-6.257) − 1×(-3.358) − 1×(-3.491) ≈ -3.04 ± 0.11 eV

2 CdS + ZrTe2 -> 2 CdTe + ZrS2
Formation energies (eV): CdS -1.60; ZrTe2 -3.08; CdTe -1.06; ZrS2 -5.23.
ΔE = 2×(-1.06) + 1×(-5.23) − 2×(-1.60) − 1×(-3.08) = -1.07 ± 0.2 eV

2 BaSe + HfCl4 -> 2 BaCl2 + HfSe2
Formation energies (eV): BaSe -4.789; HfCl4 -10.397; BaCl2 -8.966; HfSe2 -4.607.
ΔE = 2×(-8.966) + 1×(-4.607) − 2×(-4.789) − 1×(-10.397) ≈ -2.56 ± 0.3 eV

3 Li2Se + 2 GaN -> 2 Li3N + Ga2Se3
Formation energies (eV): Li2Se -4.360; GaN -1.367; Li3N -1.739; Ga2Se3 -3.712.
ΔE = 2×(-1.739) + 1×(-3.712) − 3×(-4.360) − 2×(-1.367) ≈ 8.62 ± 0.4 eV

2 Cs2Se + ZrF4 -> 4 CsF + ZrSe2
Formation energies (eV): Cs2Se -3.88; ZrF4 -19.89; CsF -5.76; ZrSe2 -4.56.
ΔE = 4×(-5.76) + 1×(-4.56) − 2×(-3.88) − 1×(-19.89) = 0.05 ± 0.3 eV


6 KBr + Nd2Te3 = 3 K2Te + 2 NdBr3   440 ± 50 kJ/mol
2 Ag3N + 3 MgBr2 = 6 AgBr + Mg3N2   -102 ± 60 kJ/mol
3 ZnF2 + Lu2Se3 = 3 ZnSe + 2 LuF3   -561 ± 40 kJ/mol
6 RbCl + Al2Se3 = 3 Rb2Se + 2 AlCl3   618 ± 50 kJ/mol


3 CaS + 2 LuBr3 -> 3 CaBr2 + Lu2S3
Formation energies (kcal/mol): CaS -114; LuBr3 -184; CaBr2 -161; Lu2S3 -270.
ΔE = 3×(-161) + 1×(-270) − 3×(-114) − 2×(-184) = -43 ± 7 kcal/mol

2 LiI + MgS -> Li2S + MgI2
Formation energies (kcal/mol): LiI -65; MgS -81; Li2S -107; MgI2 -88.
ΔE = 1×(-107) + 1×(-88) − 2×(-65) − 1×(-81) = 16 ± 3 kcal/mol

Be3N2 + Y2Te3 -> 3 BeTe + 2 YN
Formation energies (kcal/mol): Be3N2 -143.64; Y2Te3 -194.02; BeTe -25.76; YN -88.90.
ΔE = 3×(-25.76) + 2×(-88.90) − 1×(-143.64) − 1×(-194.02) ≈ 83 ± 8 kcal/mol

3 Ag2O + Y2Te3 -> 3 Ag2Te + Y2O3
Formation energies (kcal/mol): Ag2O -8.31; Y2Te3 -194.02; Ag2Te -7.87; Y2O3 -459.83.
ΔE = 3×(-7.87) + 1×(-459.83) − 3×(-8.31) − 1×(-194.02) ≈ -264 ± 10 kcal/mol

3 Rb2S + Lu2O3 -> 3 Rb2O + Lu2S3
Formation energies (kcal/mol): Rb2S -83.8; Lu2O3 -458.3; Rb2O -77.4; Lu2S3 -269.6.
ΔE = 3×(-77.4) + 1×(-269.6) − 3×(-83.8) − 1×(-458.3) ≈ 208 ± 7 kcal/mol

2 GaBr3 + La2S3 -> Ga2S3 + 2 LaBr3
Formation energies (kcal/mol): GaBr3 -89.24; La2S3 -287.15; Ga2S3 -100.01; LaBr3 -211.52.
ΔE = 1×(-100.01) + 2×(-211.52) − 2×(-89.24) − 1×(-287.15) ≈ -57 ± 7 kcal/mol

3 Cs2Se + Sc2S3 -> 3 Cs2S + Sc2Se3
Formation energies (kcal/mol): Cs2Se -89; Sc2S3 -255; Cs2S -86; Sc2Se3 -227.
ΔE = 3×(-86) + 1×(-227) − 3×(-89) − 1×(-255) = 37 ± 10 kcal/mol

3 ZnO + 2 NdN -> Zn3N2 + Nd2O3
Formation energies (kcal/mol): ZnO -84.2; NdN -72.8; Zn3N2 -5.5; Nd2O3 -431.8.
ΔE = 1×(-5.5) + 1×(-431.8) − 3×(-84.2) − 2×(-72.8) ≈ -39 ± 8 kcal/mol


3 MgO + Sr3N2 = Mg3N2 + 3 SrO
Formation energies (eV): MgO -6.26; Sr3N2 -2.96; Mg3N2 -4.53; SrO -6.15.
ΔE = 1×(-4.53) + 3×(-6.15) − 3×(-6.26) − 1×(-2.96) = -1.24 ± 0.4 eV

6 LiF + Al2S3 = 3 Li2S + 2 AlF3
Formation energies (eV): LiF -6.424; Al2S3 -6.615; Li2S -4.634; AlF3 -15.703.
ΔE = 3×(-4.634) + 2×(-15.703) − 6×(-6.424) − 1×(-6.615) ≈ -0.15 ± 0.4 eV

2 Nd2Se3 + Zr3N4 = 4 NdN + 3 ZrSe2
Formation energies (eV): Nd2Se3 -11.027; Zr3N4 -11.784; NdN -3.159; ZrSe2 -4.563.
ΔE = 4×(-3.159) + 3×(-4.563) − 2×(-11.027) − 1×(-11.784) ≈ 7.51 ± 0.6 eV

Ca3N2 + 3 ZnCl2 = 3 CaCl2 + Zn3N2
Formation energies (eV): Ca3N2 -4.22; ZnCl2 -4.35; CaCl2 -8.30; Zn3N2 -0.24.
ΔE = 3×(-8.30) + 1×(-0.24) − 1×(-4.22) − 3×(-4.35) = -7.87 ± 0.5 eV

LaI3 + LuCl3 = LaCl3 + LuI3
Formation energies (eV): LaI3 -6.98; LuCl3 -9.88; LaCl3 -11.15; LuI3 -5.78.
ΔE = 1×(-11.15) + 1×(-5.78) − 1×(-6.98) − 1×(-9.88) = -0.07 ± 0.06 eV

2 Lu2Te3 + 3 HfS2 = 2 Lu2S3 + 3 HfTe2
Formation energies (eV): Lu2Te3 -7.888; HfS2 -5.339; Lu2S3 -11.690; HfTe2 -2.971.
ΔE = 2×(-11.690) + 3×(-2.971) − 2×(-7.888) − 3×(-5.339) ≈ -0.50 ± 0.6 eV

SrSe + ZnBr2 = SrBr2 + ZnSe
Formation energies (eV): SrSe -4.762; ZnBr2 -3.321; SrBr2 -7.359; ZnSe -1.846.
ΔE = 1×(-7.359) + 1×(-1.846) − 1×(-4.762) − 1×(-3.321) ≈ -1.12 ± 0.15 eV

4 GdN + 3 ZrS2 = 2 Gd2S3 + Zr3N4
Formation energies (eV): GdN -3.496; ZrS2 -5.228; Gd2S3 -11.974; Zr3N4 -11.784.
ΔE = 2×(-11.974) + 1×(-11.784) − 4×(-3.496) − 3×(-5.228) ≈ -6.06 ± 0.6 eV

Na2Se + K2S = Na2S + K2Se
Formation energies (eV): Na2Se -3.80; K2S -3.76; Na2S -3.85; K2Se -3.84.
ΔE = 1×(-3.85) + 1×(-3.84) − 1×(-3.80) − 1×(-3.76) = -0.13 ± 0.18 eV

4 CsI + ZrBr4 = 4 CsBr + ZrI4
Formation energies (eV): CsI -3.609; ZrBr4 -7.223; CsBr -4.146; ZrI4 -5.165.
ΔE = 4×(-4.146) + 1×(-5.165) − 4×(-3.609) − 1×(-7.223) ≈ -0.09 ± 0.09 eV